AgBaO2 polymorphs (computed, ±0.6 kcal/mol)

1) P4/mmm, 65.7 Å³ per formula unit, energy above the lowest 0.0 kcal/mol; a = 4.253 Å, c = 3.632 Å
   Ba (0.000, 0.000, 0.500): 8 O at 2.80 Å
   Ag (0.500, 0.500, 0.000): 4 O at 2.13 Å
   O (0.500, 0.000, 0.000): 2 Ag at 2.13 Å, 4 Ba at 2.80 Å

2) Cmcm, 70.9 Å³ per formula unit, energy above the lowest 4.7 kcal/mol; a = 3.793 Å, b = 17.345 Å, c = 4.313 Å
   Ba (0.500, 0.668, 0.750): 7 O at 2.60–2.88 Å
   Ag (0.500, 0.938, 0.750): 4 O at 2.08–2.16 Å
   O (0.500, 0.818, 0.750): 1 Ag at 2.08 Å, 5 Ba at 2.60–2.88 Å
   O (0.000, 0.559, 0.750): 3 Ag at 2.09–2.16 Å, 2 Ba at 2.69 Å

* * *

AgZnBiO5 polymorphs (±7 meV/atom)

A) P2_1/c, 115.3 Å³ per formula unit, relative energy 0 meV/atom; a = 6.466 Å, b = 10.185 Å, c = 8.868 Å, β = 127.8 °
   Zn: 5 O at 1.99–2.13 Å
   Ag: 4 O at 1.97–2.04 Å
   Bi: 6 O at 2.03–2.21 Å
   O: 0 to 2 Zn at 1.99–2.13 Å, 1 to 2 Bi at 2.03–2.21 Å, 0 to 2 Ag at 1.97–2.04 Å
B) P1, 100.9 Å³ per formula unit, relative energy 23 meV/atom; a = 5.169 Å, b = 10.132 Å, c = 15.481 Å, α = 87.2 °, β = 85.5 °, γ = 88.9 °
   Zn: 4 to 6 O at 1.90–2.28 Å
   Ag: 5 to 6 O at 1.92–2.74 Å
   Bi: 6 to 7 O at 1.96–2.78 Å
   O: 0 to 2 Ag at 1.92–2.74 Å, 0 to 2 Bi at 1.96–2.78 Å, 0 to 2 Zn at 1.90–2.28 Å, 0 to 1 O at 1.28 Å